Lowest-energy products of mixtures of solids, 0 K (computed, machine-learned potential)

PbSe + ReSe2: no products of lower energy found
2 As2Se3 + 3 W ⟶ 4 As + 3 WSe2   -4.31 ± 0.5 eV

* * *

MoCl4 + PrCl3: no products of lower energy found
3 ZrF4 + 4 Pr → 3 Zr + 4 PrF3   -1043 ± 40 kJ/mol
LiI + Th: no products of lower energy found
3 CoI2 + 2 Lu → 3 Co + 2 LuI3   -854 ± 20 kJ/mol
2 AsBr3 + 3 Be → 2 As + 3 BeBr2   -690 ± 20 kJ/mol
3 CO2 + 4 Ga → 3 C + 2 Ga2O3   -916 ± 20 kJ/mol
TmBr3 + WBr6: no products of lower energy found
LuI3 + NdI3: no products of lower energy found
La2O3 + Cu: no products of lower energy found
La2O3 + Ag2O → 2 AgLaO2   -9 ± 13 kJ/mol

* * *

CdBr2 + Hg2Br2: no products of lower energy found

ThO2 + Fe: no products of lower energy found

P2S5 + SnS → SnP2S6
Formation energies (kJ/mol): P2S5 -135; SnS -102; SnP2S6 -317.
ΔE = 1×(-317) − 1×(-135) − 1×(-102) = -80 ± 20 kJ/mol